Crystal structures (computed, ±0.03 eV/atom)

### KGdZrTiO6
Space group F-43m (No. 216), 40 atoms in the conventional cell
Cell: a = 7.944 Å
K ×4 at 0.7500 0.2500 0.7500; neighbours 12 O at 2.81 Å
Gd ×4 at 0.7500 0.2500 0.2500; neighbours 12 O at 2.81 Å
Zr ×4 at 0.5000 0.0000 0.0000; neighbours 6 O at 2.05 Å
Ti ×4 at 0.0000 0.5000 0.5000; neighbours 6 O at 1.93 Å
O ×24 at 0.7425 0.5000 0.0000; neighbours 1 Ti at 1.93 Å, 1 Zr at 2.05 Å, 2 K at 2.81 Å, 2 Gd at 2.81 Å
Volume 125.4 Å³ per formula unit, formation energy -3.246 eV/atom

### Li9Mn7O16
Space group P-1 (No. 2), 32 atoms in the conventional cell
Cell: a = 4.975 Å, b = 5.005 Å, c = 11.793 Å, α = 78.21 °, β = 81.67 °, γ = 78.93 °
Li ×2 at 0.7625 0.1990 0.8251; neighbours 6 O at 1.97–2.32 Å
Li ×2 at 0.7458 0.4358 0.5521; neighbours 5 O at 2.03–2.10 Å
Li ×2 at 0.2720 0.3252 0.7015; neighbours 6 O at 2.04–2.43 Å
Li ×2 at 0.7259 0.9283 0.0577; neighbours 6 O at 1.97–2.23 Å
Li ×1 at 0.5000 0.5000 0.0000; neighbours 6 O at 2.03–2.12 Å
Mn ×2 at 0.0065 0.6383 0.8847; neighbours 6 O at 1.85–2.00 Å, 1 Mn at 2.79 Å
Mn ×2 at 0.0086 0.8852 0.6307; neighbours 6 O at 1.91–2.29 Å, 1 Mn at 2.79 Å
Mn ×1 at 0.5000 0.0000 0.5000; neighbours 6 O at 1.91–2.26 Å, 2 Mn at 2.79 Å
Mn ×2 at 0.4874 0.2385 0.2375; neighbours 6 O at 1.88–2.35 Å
O ×2 at 0.8964 0.3105 0.9739; neighbours 2 Mn at 1.88 Å, 4 Li at 2.03–2.23 Å
O ×2 at 0.8918 0.5676 0.7390; neighbours 3 Mn at 1.95–2.00 Å, 2 Li at 2.08 Å
O ×2 at 0.3728 0.4432 0.8436; neighbours 2 Mn at 1.88–1.94 Å, 4 Li at 2.04–2.12 Å
O ×2 at 0.3685 0.6814 0.5926; neighbours 3 Mn at 1.91–2.35 Å, 3 Li at 2.07–2.10 Å
O ×2 at 0.8650 0.7985 0.4679; neighbours 3 Mn at 1.92–2.29 Å, 3 Li at 2.03–2.43 Å
O ×2 at 0.8522 0.0431 0.2079; neighbours 3 Mn at 1.91–2.23 Å, 3 Li at 2.09–2.18 Å
O ×2 at 0.3401 0.1559 0.0912; neighbours 2 Mn at 1.85–2.11 Å, 4 Li at 1.97–2.07 Å
O ×2 at 0.3555 0.9204 0.3388; neighbours 3 Mn at 1.91–2.26 Å, 3 Li at 2.07–2.32 Å
Volume 280.4 Å³ per formula unit, formation energy -2.186 eV/atom

### Ag9AlS6
Space group P1 (No. 1), 16 atoms in the conventional cell
Cell: a = 7.500 Å, b = 7.531 Å, c = 7.559 Å, α = 60.63 °, β = 60.39 °, γ = 60.72 °
Al ×1 at 0.4970 0.4933 0.4638; neighbours 4 S at 2.23 Å
Ag ×1 at 0.9788 0.5022 0.4956; neighbours 3 S at 2.50–2.53 Å
Ag ×1 at 0.5716 0.9806 0.9587; neighbours 4 S at 2.53–2.98 Å
Ag ×1 at 0.0528 0.0358 0.6474; neighbours 3 S at 2.51–2.69 Å
Ag ×1 at 0.5170 0.9838 0.4999; neighbours 3 S at 2.51–2.58 Å
Ag ×1 at 0.1474 0.1893 0.8897; neighbours 2 S at 2.46–2.48 Å
Ag ×1 at 0.3365 0.7299 0.9605; neighbours 4 S at 2.54–3.11 Å
Ag ×1 at 0.9730 0.6062 0.9761; neighbours 4 S at 2.55–2.72 Å
Ag ×1 at 0.9748 0.9468 0.3718; neighbours 4 S at 2.62–2.70 Å
Ag ×1 at 0.6877 0.3367 0.9403; neighbours 4 S at 2.56–2.73 Å
S ×1 at 0.7378 0.7217 0.7444; neighbours 7 Ag at 2.51–2.70 Å
S ×1 at 0.3708 0.3830 0.8249; neighbours 1 Al at 2.24 Å, 5 Ag at 2.46–3.11 Å
S ×1 at 0.8580 0.3482 0.3575; neighbours 1 Al at 2.23 Å, 4 Ag at 2.53–2.69 Å
S ×1 at 0.3827 0.3852 0.3223; neighbours 1 Al at 2.23 Å, 4 Ag at 2.50–2.73 Å
S ×1 at 0.3676 0.8537 0.3586; neighbours 1 Al at 2.24 Å, 4 Ag at 2.53–2.63 Å
S ×1 at 0.9348 0.9470 0.0462; neighbours 7 Ag at 2.48–2.98 Å
Volume 305.8 Å³ per formula unit, formation energy -0.316 eV/atom

### Mg14NiBiO16
Space group P4/mmm (No. 123), 32 atoms in the conventional cell
Cell: a = 8.596 Å, c = 4.283 Å
Mg ×2 at 0.0000 0.5000 0.0000; neighbours 6 O at 2.01–2.14 Å
Mg ×4 at 0.0000 0.2442 0.5000; neighbours 6 O at 2.10–2.20 Å
Mg ×4 at 0.5000 0.2327 0.5000; neighbours 6 O at 2.00–2.30 Å
Mg ×4 at 0.2371 0.2371 0.0000; neighbours 6 O at 2.05–2.26 Å
Ni ×1 at 0.0000 0.0000 0.0000; neighbours 6 O at 2.14–2.27 Å
Bi ×1 at 0.5000 0.5000 0.0000; neighbours 6 O at 2.14–2.28 Å
O ×4 at 0.2636 0.0000 0.0000; neighbours 5 Mg at 2.03–2.15 Å, 1 Ni at 2.27 Å
O ×4 at 0.2344 0.5000 0.0000; neighbours 5 Mg at 2.01–2.26 Å, 1 Bi at 2.28 Å
O ×4 at 0.2511 0.2511 0.5000; neighbours 6 Mg at 2.15 Å
O ×1 at 0.0000 0.0000 0.5000; neighbours 4 Mg at 2.10 Å, 2 Ni at 2.14 Å
O ×2 at 0.0000 0.5000 0.5000; neighbours 6 Mg at 2.00–2.20 Å
O ×1 at 0.5000 0.5000 0.5000; neighbours 2 Bi at 2.14 Å, 4 Mg at 2.30 Å
Volume 316.5 Å³ per formula unit, formation energy -2.705 eV/atom

### FePO4
Space group Pc (No. 7), 24 atoms in the conventional cell
Cell: a = 8.395 Å, b = 5.279 Å, c = 8.478 Å, β = 107.44 °
Fe ×2 at 0.1291 0.2059 0.7868; neighbours 4 O at 1.84–1.86 Å
Fe ×2 at 0.6303 0.7005 0.6205; neighbours 4 O at 1.85–1.87 Å
P ×2 at 0.7586 0.7959 0.9968; neighbours 4 O at 1.52 Å
P ×2 at 0.2571 0.7050 0.6631; neighbours 4 O at 1.53 Å
O ×2 at 0.1174 0.2777 0.9982; neighbours 1 P at 1.53 Å, 1 Fe at 1.86 Å
O ×2 at 0.6972 0.0695 0.9873; neighbours 1 P at 1.53 Å, 1 Fe at 1.86 Å
O ×2 at 0.2168 0.8832 0.7880; neighbours 1 P at 1.53 Å, 1 Fe at 1.86 Å
O ×2 at 0.2722 0.4351 0.7309; neighbours 1 P at 1.53 Å, 1 Fe at 1.86 Å
O ×2 at 0.7839 0.7260 0.8307; neighbours 1 P at 1.53 Å, 1 Fe at 1.87 Å
O ×2 at 0.4215 0.7833 0.6347; neighbours 1 P at 1.53 Å, 1 Fe at 1.85 Å
O ×2 at 0.9229 0.2366 0.6331; neighbours 1 P at 1.52 Å, 1 Fe at 1.84 Å
O ×2 at 0.6275 0.3783 0.5325; neighbours 1 P at 1.53 Å, 1 Fe at 1.85 Å
Volume 89.6 Å³ per formula unit, formation energy -2.172 eV/atom

### Ca2Sn2O5
Space group Pbam (No. 55), 18 atoms in the conventional cell
Cell: a = 5.463 Å, b = 10.470 Å, c = 4.077 Å
Ca ×4 at 0.1460 0.3537 0.0000; neighbours 10 O at 2.40–3.09 Å
Sn ×4 at 0.1648 0.1036 0.5000; neighbours 5 O at 2.06–2.13 Å, 1 Sn at 2.82 Å
O ×2 at 0.5000 0.0000 0.5000; neighbours 2 Sn at 2.13 Å, 4 Ca at 2.67 Å
O ×4 at 0.1370 0.7732 0.5000; neighbours 2 Sn at 2.08 Å, 4 Ca at 2.50–2.88 Å
O ×4 at 0.2902 0.6219 0.0000; neighbours 2 Sn at 2.06 Å, 4 Ca at 2.40–3.09 Å
Volume 116.6 Å³ per formula unit, formation energy -2.383 eV/atom


Crystal structures (±0.05 eV/atom)

RbNa3H4
Space group P4mm (No. 99), 8 atoms in the conventional cell
Cell: a = 5.224 Å, c = 5.219 Å
Rb ×1 at 0.0000 0.0000 0.4987; neighbours 6 H at 2.61 Å
Na ×2 at 0.5000 0.0000 0.9993; neighbours 6 H at 2.59–2.62 Å
Na ×1 at 0.5000 0.5000 0.5002; neighbours 6 H at 2.61 Å
H ×2 at 0.0000 0.5000 0.5022; neighbours 4 Na at 2.59–2.62 Å, 2 Rb at 2.61 Å
H ×1 at 0.0000 0.0000 0.9989; neighbours 2 Rb at 2.61 Å, 4 Na at 2.61 Å
H ×1 at 0.5000 0.5000 0.0006; neighbours 6 Na at 2.61 Å
Volume 142.4 Å³ per formula unit, formation energy -0.164 eV/atom

---

TbOs3
Space group Cmcm (No. 63), 16 atoms in the conventional cell
Cell: a = 5.298 Å, b = 13.064 Å, c = 4.204 Å
Tb ×4 at 0.0000 0.2850 0.2500; neighbours 12 Os at 3.01–3.86 Å, 6 Tb at 3.50–4.20 Å
Os ×8 at 0.7753 0.4339 0.7500; neighbours 7 Os at 2.38–2.92 Å, 4 Tb at 3.10–3.86 Å
Os ×4 at 0.0000 0.1056 0.7500; neighbours 8 Os at 2.61–3.47 Å, 4 Tb at 3.01–3.15 Å
Volume 72.7 Å³ per formula unit, formation energy 0.251 eV/atom

---

CeCo5P3
Space group Pnma (No. 62), 36 atoms in the conventional cell
Cell: a = 11.749 Å, b = 3.682 Å, c = 10.356 Å
Ce ×4 at 0.2024 0.7500 0.0842; neighbours 8 P at 2.83–3.76 Å, 12 Co at 2.89–3.64 Å, 2 Ce at 3.68 Å
Co ×4 at 0.4901 0.7500 0.2133; neighbours 5 P at 2.21–2.57 Å, 8 Co at 2.62–2.79 Å, 2 Ce at 3.26–3.64 Å
Co ×4 at 0.9868 0.7500 0.9066; neighbours 4 P at 2.33 Å, 5 Co at 2.59–2.73 Å, 3 Ce at 2.89–3.13 Å
Co ×4 at 0.6768 0.7500 0.7197; neighbours 4 P at 2.18–2.34 Å, 5 Co at 2.59–2.78 Å, 3 Ce at 3.09–3.16 Å
Co ×4 at 0.1977 0.7500 0.3848; neighbours 4 P at 2.29–2.31 Å, 5 Co at 2.55–2.64 Å, 3 Ce at 3.01–3.11 Å
Co ×4 at 0.4320 0.7500 0.9694; neighbours 4 P at 2.14–2.24 Å, 7 Co at 2.52–2.79 Å, 1 Ce at 2.95 Å
P ×4 at 0.6108 0.7500 0.9168; neighbours 7 Co at 2.17–2.57 Å, 2 Ce at 2.86 Å
P ×4 at 0.3702 0.7500 0.7749; neighbours 7 Co at 2.14–2.47 Å, 3 Ce at 2.83–3.76 Å
P ×4 at 0.8921 0.7500 0.1041; neighbours 7 Co at 2.21–2.34 Å, 3 Ce at 2.90–3.65 Å
Volume 112.0 Å³ per formula unit, formation energy -0.840 eV/atom

---

Sr2ZnIn
Space group Fm-3m (No. 225), 16 atoms in the conventional cell
Cell: a = 7.943 Å
Sr ×8 at 0.2500 0.2500 0.7500; neighbours 4 In at 3.44 Å, 4 Zn at 3.44 Å, 6 Sr at 3.97 Å
Zn ×4 at 0.0000 0.0000 0.0000; neighbours 8 Sr at 3.44 Å
In ×4 at 0.0000 0.5000 0.0000; neighbours 8 Sr at 3.44 Å
Volume 125.3 Å³ per formula unit, formation energy -0.319 eV/atom
Same arrangement of atoms: MgHo2Cd, Ca2RhCu, MgPr2Tl, BeRu2As